## AAlO3 in Pm-3m (No. 221): A = Pr, Nd, Eu, Gd and Yb (computed, ±3 kJ/mol per atom)

{"compound": "PrAlO3", "a (Å)": "3.731", "A–O distance (Å)": "2.64", "energy of formation (kJ/mol)": "−1788"}
{"compound": "NdAlO3", "a (Å)": "3.719", "A–O distance (Å)": "2.63", "energy of formation (kJ/mol)": "−1786"}
{"compound": "EuAlO3", "a (Å)": "3.694", "A–O distance (Å)": "2.61", "energy of formation (kJ/mol)": "−1678"}
{"compound": "GdAlO3", "a (Å)": "3.685", "A–O distance (Å)": "2.61", "energy of formation (kJ/mol)": "−1766"}
{"compound": "YbAlO3", "a (Å)": "3.646", "A–O distance (Å)": "2.58", "energy of formation (kJ/mol)": "−1659"}


## AgAlM2 in I-42d (No. 122): M = S, Se and Te (±0.7 kcal/mol per atom)

- AgAlS2: a 5.702 Å, c 10.280 Å, volume per formula unit 83.5 Å³, M–Al distance 2.25 Å, formation energy from the elements -88 kcal/mol
- AgAlSe2: a 5.948 Å, c 10.853 Å, volume per formula unit 96.0 Å³, M–Al distance 2.38 Å, formation energy from the elements -72 kcal/mol
- AgAlTe2: a 6.294 Å, c 12.006 Å, volume per formula unit 118.9 Å³, M–Al distance 2.61 Å, formation energy from the elements -42 kcal/mol


## MAsSe in Pnma (No. 62): M = Pr, Nd, Sm, Tb, Dy, Ho, Er, Tm and Lu (±0.03 eV/atom)

compound: PrAsSe, NdAsSe, SmAsSe, TbAsSe, DyAsSe, HoAsSe, ErAsSe, TmAsSe, LuAsSe
a (Å): 17.685, 17.591, 17.455, 17.271, 17.187, 17.122, 17.068, 17.040, 17.008
b (Å): 3.972, 3.953, 3.922, 3.887, 3.879, 3.869, 3.858, 3.843, 3.820
c (Å): 4.057, 4.032, 3.995, 3.926, 3.918, 3.901, 3.886, 3.872, 3.840
volume per formula unit (Å³): 71.2, 70.1, 68.4, 65.9, 65.3, 64.6, 64.0, 63.4, 62.4
M–Se distance (Å): 2.95, 2.93, 2.91, 2.88, 2.87, 2.86, 2.85, 2.84, 2.83
formation energy from the elements (eV/atom): -1.717, -1.714, -1.685, -1.678, -1.678, -1.674, -1.669, -1.632, -1.591


## EAu3 in I4/mmm (No. 139): E = Ru, Pd, Ag and Cd (±1.2 kcal/mol per atom)

| compound | a (Å) | c (Å) | volume per formula unit (Å³) | formation energy (kcal/mol) |
| --- | --- | --- | --- | --- |
| RuAu3 | 4.088 | 7.723 | 64.5 | 34 |
| PdAu3 | 4.030 | 7.924 | 64.4 | -8 |
| AgAu3 | 4.046 | 8.142 | 66.6 | -4 |
| CdAu3 | 4.087 | 8.255 | 68.9 | -14 |